Relaxed crystal structures (calculated, machine-learned potential, ±5 kJ/mol per atom)

Na4Ca3TiP2S4O24
Space group P1 (No. 1), 114 atoms in the conventional cell
Cell: a = 8.642 Å, b = 8.776 Å, c = 22.566 Å, α = 89.37 °, β = 87.61 °, γ = 61.81 °
Na: neighbours 5 to 8 O at 2.20–3.02 Å
Ca: neighbours 6 to 7 O at 2.21–3.15 Å
Ti: neighbours 6 O at 1.82–2.07 Å
P: neighbours 4 O at 1.48–1.63 Å
S: neighbours 4 O at 1.44–1.52 Å
O: neighbours 0 to 1 S at 1.44–1.52 Å, 0 to 2 Ca at 2.21–3.15 Å, 0 to 3 Na at 2.20–3.02 Å, 0 to 1 P at 1.48–1.63 Å, 0 to 1 Ti at 1.82–2.07 Å
Volume 502.4 Å³ per formula unit, formation energy -9005 kJ/mol

MgSi2
Space group Cm (No. 8), 24 atoms in the conventional cell
Cell: a = 11.796 Å, b = 4.177 Å, c = 9.535 Å, β = 112.69 °
Mg ×2 at 0.2264 0.5000 0.7565; neighbours 10 Si at 2.68–3.09 Å, 2 Mg at 3.52 Å
Mg ×2 at 0.2089 0.0000 0.2570; neighbours 9 Si at 2.65–3.02 Å, 4 Mg at 3.27–3.36 Å
Mg ×2 at 0.9851 0.5000 0.2539; neighbours 10 Si at 2.69–3.13 Å, 3 Mg at 3.27–3.36 Å
Mg ×2 at 0.4026 0.0000 0.6222; neighbours 8 Si at 2.69–3.14 Å, 3 Mg at 3.35–3.52 Å
Si ×2 at 0.9820 0.0000 0.0470; neighbours 3 Si at 2.43 Å, 3 Mg at 2.65–2.86 Å
Si ×2 at 0.2236 0.0000 0.9643; neighbours 4 Si at 2.37–2.45 Å, 3 Mg at 2.86–2.89 Å
Si ×2 at 0.1149 0.0000 0.5100; neighbours 4 Si at 2.40–2.56 Å, 6 Mg at 3.02–3.14 Å
Si ×2 at 0.8797 0.0000 0.3802; neighbours 3 Si at 2.42–2.56 Å, 6 Mg at 2.82–3.05 Å
Si ×2 at 0.4081 0.0000 0.9099; neighbours 3 Si at 2.42–2.44 Å, 4 Mg at 2.72–3.05 Å
Si ×2 at 0.7984 0.0000 0.1043; neighbours 4 Si at 2.43–2.45 Å, 5 Mg at 2.96–3.09 Å
Si ×2 at 0.2139 0.5000 0.4697; neighbours 3 Si at 2.42–2.49 Å, 6 Mg at 2.68–2.99 Å
Si ×2 at 0.0569 0.0000 0.7254; neighbours 2 Si at 2.37–2.40 Å, 4 Mg at 2.69–2.83 Å
Volume 54.2 Å³ per formula unit, formation energy 52 kJ/mol

MnPt2
Space group P-3m1 (No. 164), 3 atoms in the conventional cell
Cell: a = 2.796 Å, c = 6.554 Å
Mn ×1 at 0.0000 0.0000 0.0000; neighbours 6 Pt at 2.65 Å, 6 Mn at 2.80 Å
Pt ×2 at 0.3333 0.6667 0.6801; neighbours 3 Mn at 2.65 Å, 9 Pt at 2.80–2.86 Å
Volume 44.4 Å³ per formula unit, formation energy -101 kJ/mol

Hg2H4P2O9
Space group P-1 (No. 2), 34 atoms in the conventional cell
Cell: a = 6.891 Å, b = 7.381 Å, c = 7.922 Å, α = 84.61 °, β = 75.06 °, γ = 72.67 °
Hg ×2 at 0.1945 0.2299 0.5234; neighbours 6 O at 2.16–2.59 Å
Hg ×2 at 0.2599 0.6373 0.7528; neighbours 7 O at 2.14–2.68 Å
P ×2 at 0.2247 0.5362 0.1869; neighbours 4 O at 1.51–1.61 Å
P ×2 at 0.3297 0.7973 0.3610; neighbours 4 O at 1.50–1.61 Å
H ×2 at 0.1857 0.1095 0.1461; neighbours 1 O at 0.98 Å
H ×2 at 0.1701 0.2791 0.0141; neighbours 1 O at 0.98 Å
H ×2 at 0.2015 0.0346 0.8719; neighbours 1 O at 0.99 Å
H ×2 at 0.5761 0.0369 0.2489; neighbours 1 O at 0.98 Å
O ×2 at 0.1119 0.1732 0.0574; neighbours 2 H at 0.98 Å, 1 Hg at 2.66 Å
O ×2 at 0.0077 0.4319 0.7251; neighbours 1 P at 1.53 Å, 2 Hg at 2.16–2.68 Å
O ×2 at 0.3090 0.0090 0.3243; neighbours 1 P at 1.53 Å, 1 Hg at 2.20 Å
O ×2 at 0.1610 0.7623 0.5185; neighbours 1 P at 1.53 Å, 2 Hg at 2.17–2.54 Å
O ×2 at 0.2748 0.7352 0.1936; neighbours 2 P at 1.61 Å
O ×2 at 0.3631 0.3882 0.2837; neighbours 1 P at 1.51 Å, 2 Hg at 2.36–2.49 Å
O ×2 at 0.2705 0.4883 0.9968; neighbours 1 P at 1.51 Å, 1 Hg at 2.14 Å
O ×2 at 0.4520 0.3144 0.6307; neighbours 1 P at 1.50 Å, 2 Hg at 2.41–2.50 Å
O ×2 at 0.7225 0.0287 0.2400; neighbours 2 H at 0.98 Å, 2 Hg at 2.51–2.59 Å
Volume 185.8 Å³ per formula unit, formation energy -2569 kJ/mol